Relaxed crystal structures (computed, from a machine-learned potential, ±1.2 kcal/mol per atom)

### KSn2
Space group P6_3/mmc (No. 194), 12 atoms in the conventional cell
Cell: a = 6.359 Å, c = 10.316 Å
K ×4 at 0.3333 0.6667 0.4349
Sn ×2 at 0.0000 0.0000 0.5000
Sn ×6 at 0.8307 0.1693 0.2500
Volume 90.3 Å³ per formula unit, formation energy -15 kcal/mol
Same arrangement of atoms: Li2Ca, Mg2Tm, SrMg2, KPb2

### NbCoB2
Space group Pnma (No. 62), 16 atoms in the conventional cell
Cell: a = 5.971 Å, b = 3.122 Å, c = 8.166 Å
Nb ×4 at 0.1363 0.7500 0.3690
Co ×4 at 0.5077 0.2500 0.3862
B ×4 at 0.1651 0.7500 0.6703
B ×4 at 0.2349 0.7500 0.0773
Volume 38.1 Å³ per formula unit, formation energy -58 kcal/mol

Relaxed crystal structures (±4 kJ/mol per atom)

### La2FeSe2O2
Space group Pnma (No. 62), 56 atoms in the conventional cell
Cell: a = 17.317 Å, b = 3.980 Å, c = 16.315 Å
La ×4 at 0.0916 0.7500 0.4755
La ×4 at 0.0917 0.2500 0.9812
La ×4 at 0.0846 0.7500 0.1786
La ×4 at 0.0885 0.2500 0.6730
Fe ×4 at 0.7516 0.7500 0.8853
Fe ×4 at 0.2225 0.7500 0.8375
Se ×4 at 0.7485 0.7500 0.5129
Se ×4 at 0.0742 0.7500 0.8298
Se ×4 at 0.0616 0.2500 0.3275
Se ×4 at 0.7480 0.7500 0.2500
O ×4 at 0.1424 0.7500 0.6173
O ×4 at 0.1387 0.2500 0.1225
O ×4 at 0.4530 0.7500 0.0381
O ×4 at 0.4555 0.2500 0.5422
Volume 140.5 Å³ per formula unit, formation energy -1711 kJ/mol

### BaMnO3
Space group P6_3/mmc (No. 194), 20 atoms in the conventional cell
Cell: a = 5.617 Å, c = 9.184 Å
Ba ×2 at 0.0000 0.0000 0.5000
Ba ×2 at 0.6667 0.3333 0.2500
Mn ×4 at 0.3333 0.6667 0.1126
O ×6 at 0.8133 0.6266 0.7500
O ×6 at 0.0000 0.5000 0.5000
Volume 62.7 Å³ per formula unit, formation energy -1231 kJ/mol

### NpIO
Space group P4/nmm (No. 129), 6 atoms in the conventional cell, origin choice 2
Cell: a = 4.022 Å, c = 9.142 Å
Np ×2 at 0.2500 0.2500 0.1318
I ×2 at 0.2500 0.2500 0.6697
O ×2 at 0.7500 0.2500 0.0000
Volume 73.9 Å³ per formula unit, formation energy -770 kJ/mol
Same arrangement of atoms: ScClO